Relaxed crystal structures (calculated, ±0.03 eV per atom)

### Li2MnO2F
Space group Immm (No. 71), 12 atoms in the conventional cell
Cell: a = 2.785 Å, b = 4.459 Å, c = 8.542 Å
Li ×4; neighbours 4 O at 2.01–2.24 Å, 2 F at 2.06 Å
Mn ×2; neighbours 4 O at 1.91 Å, 2 F at 2.23 Å, 2 Mn at 2.78 Å
O ×4; neighbours 2 Mn at 1.91 Å, 4 Li at 2.01–2.24 Å
F ×2; neighbours 4 Li at 2.06 Å, 2 Mn at 2.23 Å
Volume 53.0 Å³ per formula unit, formation energy -14.95 eV per formula unit

### Li2MnOF3
Space group C2 (No. 5), 28 atoms in the conventional cell
Cell: a = 9.593 Å, b = 5.678 Å, c = 5.136 Å, β = 90.48 °
Li ×4; neighbours 3 F at 1.86–2.25 Å, 1 O at 1.92 Å
Li ×4; neighbours 5 F at 1.88–2.19 Å
Mn ×2; neighbours 2 O at 1.85 Å, 4 F at 1.95–2.16 Å
Mn ×2; neighbours 2 O at 1.86 Å, 4 F at 1.99–2.08 Å
O ×4; neighbours 2 Mn at 1.85 Å, 1 Li at 1.92 Å
F ×4; neighbours 3 Li at 1.87–2.25 Å, 1 Mn at 1.95 Å
F ×4; neighbours 3 Li at 1.86–2.04 Å, 1 Mn at 1.99 Å
F ×4; neighbours 2 Li at 1.88–2.19 Å, 2 Mn at 2.08–2.16 Å
Volume 69.9 Å³ per formula unit, formation energy -19.40 eV per formula unit

### Li5Mn5O9F
Space group P1 (No. 1), 20 atoms in the conventional cell
Cell: a = 5.112 Å, b = 5.267 Å, c = 7.709 Å, α = 105.82 °, β = 104.61 °, γ = 101.60 °
Li ×1; neighbours 5 O at 2.01–2.14 Å, 1 F at 2.26 Å
Li ×1; neighbours 1 F at 2.01 Å, 5 O at 2.12–2.25 Å
Li ×1; neighbours 4 O at 1.91–2.30 Å, 1 F at 1.94 Å
Li ×1; neighbours 6 O at 2.08–2.24 Å
Li ×1; neighbours 5 O at 2.04–2.19 Å
Mn ×1; neighbours 5 O at 1.89–2.07 Å, 1 F at 2.27 Å
Mn ×1; neighbours 5 O at 1.88–2.20 Å, 1 F at 2.36 Å
Mn ×1; neighbours 6 O at 1.92–2.29 Å
Mn ×1; neighbours 6 O at 1.93–2.29 Å
Mn ×1; neighbours 5 O at 2.07–2.22 Å, 1 F at 2.22 Å
O ×1; neighbours 3 Mn at 1.88–2.18 Å, 3 Li at 2.01–2.25 Å
O ×1; neighbours 3 Mn at 1.95–2.14 Å, 2 Li at 2.03–2.12 Å
O ×1; neighbours 3 Mn at 1.94–2.02 Å, 2 Li at 2.13 Å
O ×1; neighbours 3 Mn at 1.94–2.20 Å, 3 Li at 2.12–2.18 Å
O ×1; neighbours 3 Mn at 1.93–2.29 Å, 3 Li at 2.08–2.30 Å
O ×1; neighbours 3 Li at 1.91–2.24 Å, 3 Mn at 1.93–2.20 Å
O ×1; neighbours 3 Mn at 1.94–2.29 Å, 3 Li at 2.04–2.16 Å
O ×1; neighbours 3 Mn at 1.89–2.19 Å, 3 Li at 2.04–2.22 Å
O ×1; neighbours 3 Mn at 1.92–2.22 Å, 3 Li at 2.13–2.23 Å
F ×1; neighbours 3 Li at 1.94–2.26 Å, 3 Mn at 2.22–2.36 Å
Volume 185.0 Å³ per formula unit, formation energy -44.58 eV per formula unit

### LiMn5O3F5
Space group R3m (No. 160), 42 atoms in the conventional cell
Cell: a = 6.315 Å, c = 15.317 Å
Li ×3; neighbours 4 F at 1.99–2.08 Å
Mn ×3; neighbours 3 O at 2.01 Å, 1 F at 2.16 Å
Mn ×9; neighbours 2 O at 2.05 Å, 4 F at 2.19–2.25 Å
Mn ×3; neighbours 3 O at 2.11 Å, 3 F at 2.23 Å
O ×9; neighbours 4 Mn at 2.01–2.11 Å
F ×3; neighbours 1 Li at 1.99 Å, 3 Mn at 2.19 Å
F ×9; neighbours 1 Li at 2.08 Å, 3 Mn at 2.21–2.23 Å
F ×3; neighbours 4 Mn at 2.16–2.25 Å
Volume 176.3 Å³ per formula unit, formation energy -35.39 eV per formula unit
Same arrangement of atoms: LiNi5O3F5

### Li4MnO2F3
Space group Cm (No. 8), 20 atoms in the conventional cell
Cell: a = 9.210 Å, b = 3.852 Å, c = 6.462 Å, β = 132.05 °
Li ×2; neighbours 4 F at 1.93–2.18 Å, 2 O at 2.11–2.23 Å
Li ×2; neighbours 4 F at 1.94–2.28 Å, 2 O at 1.97–2.09 Å
Li ×2; neighbours 3 O at 1.94–2.05 Å, 2 F at 1.98–2.02 Å
Li ×2; neighbours 4 F at 1.93–2.26 Å, 2 O at 1.97–2.17 Å
Mn ×2; neighbours 3 O at 1.80–1.93 Å, 3 F at 2.03–2.21 Å
O ×2; neighbours 2 Mn at 1.93 Å, 4 Li at 1.97–2.23 Å
O ×2; neighbours 1 Mn at 1.80 Å, 5 Li at 1.94–2.11 Å
F ×2; neighbours 5 Li at 1.93–2.26 Å, 1 Mn at 2.18 Å
F ×2; neighbours 4 Li at 1.94–2.18 Å, 1 Mn at 2.03 Å
F ×2; neighbours 5 Li at 1.93–2.28 Å, 1 Mn at 2.21 Å
Volume 85.1 Å³ per formula unit, formation energy -26.96 eV per formula unit

### Li2MnOF3
Space group C2/m (No. 12), 28 atoms in the conventional cell
Cell: a = 9.951 Å, b = 5.895 Å, c = 5.811 Å, β = 124.26 °
Li ×2; neighbours 6 F at 1.99 Å
Li ×2; neighbours 4 F at 2.04 Å, 2 O at 2.04 Å
Li ×4; neighbours 3 F at 1.88–1.92 Å, 1 O at 1.94 Å
Mn ×4; neighbours 2 O at 1.86 Å, 4 F at 1.95–2.13 Å
O ×4; neighbours 2 Mn at 1.86 Å, 2 Li at 1.94–2.04 Å
F ×4; neighbours 2 Li at 1.88–1.99 Å, 2 Mn at 2.13 Å
F ×8; neighbours 3 Li at 1.92–2.04 Å, 1 Mn at 1.95 Å
Volume 70.4 Å³ per formula unit, formation energy -19.58 eV per formula unit